## Crystal structures (computed, ±0.07 eV per atom)

Li4Mn3OF11
Space group P1 (No. 1), 19 atoms in the conventional cell
Cell: a = 5.510 Å, b = 5.622 Å, c = 6.809 Å, α = 98.93 °, β = 100.41 °, γ = 96.28 °
Li ×1 at 0.9527 0.9842 0.9293; neighbours 4 F at 1.81–1.85 Å
Li ×1 at 0.6761 0.3987 0.8836; neighbours 4 F at 1.84–2.28 Å, 1 O at 2.07 Å
Li ×1 at 0.8274 0.7609 0.3095; neighbours 6 F at 1.90–2.36 Å
Li ×1 at 0.5788 0.1847 0.2977; neighbours 4 F at 1.85–1.88 Å
Mn ×1 at 0.4016 0.8330 0.6432; neighbours 5 F at 1.79–2.27 Å, 1 O at 2.11 Å
Mn ×1 at 0.1284 0.3122 0.5891; neighbours 5 F at 1.81–2.31 Å, 1 O at 1.84 Å
Mn ×1 at 0.2705 0.5798 0.0767; neighbours 5 F at 1.80–2.49 Å, 1 O at 2.07 Å
O ×1 at 0.3476 0.5309 0.7879; neighbours 3 Mn at 1.84–2.11 Å, 1 Li at 2.07 Å
F ×1 at 0.1429 0.9793 0.7317; neighbours 1 Li at 1.85 Å, 2 Mn at 1.87–2.24 Å
F ×1 at 0.4557 0.8766 0.1454; neighbours 1 Mn at 1.80 Å, 2 Li at 1.86–2.36 Å
F ×1 at 0.1640 0.6354 0.4202; neighbours 3 Mn at 1.92–2.49 Å, 1 Li at 2.11 Å
F ×1 at 0.0881 0.2890 0.0602; neighbours 1 Mn at 1.80 Å, 1 Li at 1.81 Å
F ×1 at 0.6471 0.7434 0.5213; neighbours 1 Mn at 1.79 Å, 1 Li at 1.90 Å
F ×1 at 0.3835 0.1641 0.4901; neighbours 1 Li at 1.85 Å, 2 Mn at 1.88–2.27 Å
F ×1 at 0.9687 0.7176 0.0535; neighbours 3 Li at 1.83–2.28 Å, 1 Mn at 1.90 Å
F ×1 at 0.5715 0.4476 0.1579; neighbours 3 Li at 1.88–2.13 Å, 1 Mn at 1.92 Å
F ×1 at 0.8641 0.4078 0.6876; neighbours 1 Mn at 1.81 Å, 1 Li at 1.84 Å
F ×1 at 0.6314 0.0443 0.8448; neighbours 2 Li at 1.85–1.95 Å, 1 Mn at 1.85 Å
F ×1 at 0.9000 0.1106 0.3703; neighbours 2 Li at 1.86–1.93 Å, 1 Mn at 1.89 Å
Volume 202.9 Å³ per formula unit, formation energy −53.95 eV per formula unit

TiCu2Sb
Space group Fm-3m (No. 225), 16 atoms in the conventional cell
Cell: a = 6.283 Å
Ti ×4 at 0.5000 0.0000 0.0000; neighbours 8 Cu at 2.72 Å, 6 Sb at 3.14 Å
Cu ×8 at 0.2500 0.7500 0.7500; neighbours 4 Ti at 2.72 Å, 4 Sb at 2.72 Å, 6 Cu at 3.14 Å
Sb ×4 at 0.0000 0.5000 0.5000; neighbours 8 Cu at 2.72 Å, 6 Ti at 3.14 Å
Volume 62.0 Å³ per formula unit, formation energy 0.24 eV per formula unit
Same arrangement of atoms: Ta2NbRh, LiLuTl2, YbPd2In, HfNbRe2

Np3B
Space group Fm-3m (No. 225), 16 atoms in the conventional cell
Cell: a = 6.289 Å
Np ×8 at 0.7500 0.7500 0.7500; neighbours 4 B at 2.72 Å, 22 Np at 2.72–4.45 Å
Np ×4 at 0.5000 0.0000 0.5000; neighbours 20 Np at 2.72–4.45 Å, 6 B at 3.14 Å
B ×4 at 0.0000 0.0000 0.5000; neighbours 14 Np at 2.72–3.14 Å
Volume 62.2 Å³ per formula unit, formation energy 1.01 eV per formula unit

Na8BeAl4Si7Cl2O24
Space group P-4 (No. 81), 46 atoms in the conventional cell
Cell: a = 8.794 Å, c = 8.856 Å
Na ×4 at 0.1816 0.3267 0.0704; neighbours 3 O at 2.37–2.51 Å, 1 Cl at 2.74 Å
Na ×4 at 0.7028 0.8207 0.5615; neighbours 3 O at 2.31–2.46 Å, 1 Cl at 2.89 Å
Be ×1 at 0.0000 0.0000 0.5000; neighbours 4 O at 1.63 Å
Al ×4 at 0.7519 0.5000 0.7511; neighbours 4 O at 1.73 Å
Si ×1 at 0.0000 0.0000 0.0000; neighbours 4 O at 1.61 Å
Si ×1 at 0.5000 0.5000 0.0000; neighbours 4 O at 1.61 Å
Si ×4 at 0.7593 0.9943 0.2536; neighbours 4 O at 1.58–1.67 Å
Si ×1 at 0.5000 0.5000 0.5000; neighbours 4 O at 1.62 Å
Cl ×2 at 0.5000 0.0000 0.7458; neighbours 4 Na at 2.74–2.89 Å
O ×4 at 0.3577 0.4401 0.9020; neighbours 1 Si at 1.61 Å, 1 Al at 1.73 Å, 1 Na at 2.37 Å
O ×4 at 0.0516 0.1425 0.8974; neighbours 2 Si at 1.61–1.67 Å, 1 Na at 2.51 Å
O ×4 at 0.8546 0.3417 0.8101; neighbours 1 Si at 1.62 Å, 1 Al at 1.74 Å, 1 Na at 2.38 Å
O ×4 at 0.8609 0.9434 0.3920; neighbours 1 Si at 1.58 Å, 1 Be at 1.63 Å, 1 Na at 2.31 Å
O ×4 at 0.5563 0.6445 0.4021; neighbours 1 Si at 1.62 Å, 1 Al at 1.73 Å, 1 Na at 2.46 Å
O ×4 at 0.3438 0.8611 0.2978; neighbours 1 Si at 1.61 Å, 1 Al at 1.73 Å, 1 Na at 2.36 Å
Volume 684.9 Å³ per formula unit, formation energy −136.10 eV per formula unit

WP4O12
Space group C2/c (No. 15), 68 atoms in the conventional cell
Cell: a = 14.805 Å, b = 7.337 Å, c = 9.292 Å, β = 115.54 °
P ×8 at 0.8333 0.5390 0.7880; neighbours 4 O at 1.45–1.61 Å
P ×8 at 0.8741 0.8510 0.3411; neighbours 4 O at 1.48–1.57 Å
W ×4 at 0.0000 0.8276 0.7500; neighbours 6 O at 1.96–2.05 Å
O ×8 at 0.7230 0.5779 0.6492; neighbours 2 P at 1.57–1.61 Å
O ×8 at 0.5978 0.4760 0.2614; neighbours 1 P at 1.50 Å, 1 W at 2.01 Å
O ×8 at 0.8461 0.3323 0.7469; neighbours 2 P at 1.56–1.60 Å
O ×8 at 0.9515 0.8245 0.5070; neighbours 1 P at 1.48 Å, 1 W at 2.05 Å
O ×8 at 0.6000 0.1433 0.7683; neighbours 1 P at 1.51 Å, 1 W at 1.96 Å
O ×8 at 0.8397 0.5671 0.9465; neighbours 1 P at 1.45 Å
Volume 227.7 Å³ per formula unit, formation energy −38.15 eV per formula unit

MgFe2Ta2O8
Space group P2 (No. 3), 13 atoms in the conventional cell
Cell: a = 4.859 Å, b = 5.899 Å, c = 5.119 Å, β = 91.31 °
Mg ×1 at 0.5000 0.6200 0.5000; neighbours 6 O at 2.01–2.08 Å
Ta ×1 at 0.5000 0.1557 0.5000; neighbours 6 O at 1.91–2.13 Å
Ta ×1 at 0.5000 0.8503 0.0000; neighbours 6 O at 1.94–2.05 Å
Fe ×1 at 0.0000 0.6540 0.5000; neighbours 6 O at 2.07–2.19 Å
Fe ×1 at 0.0000 0.3434 0.0000; neighbours 6 O at 2.18–2.31 Å
O ×2 at 0.7475 0.3760 0.6445; neighbours 1 Ta at 1.91 Å, 1 Mg at 2.01 Å, 2 Fe at 2.18 Å
O ×2 at 0.7112 0.1107 0.1787; neighbours 2 Ta at 1.98–2.05 Å, 1 Fe at 2.18 Å
O ×2 at 0.7435 0.6346 0.1720; neighbours 1 Ta at 1.94 Å, 2 Fe at 2.07–2.31 Å, 1 Mg at 2.08 Å
O ×2 at 0.7127 0.8766 0.6734; neighbours 2 Ta at 1.99–2.13 Å, 1 Mg at 2.03 Å, 1 Fe at 2.13 Å
Volume 146.7 Å³ per formula unit, formation energy −32.31 eV per formula unit

## Crystal structures (±1.2 kcal/mol per atom)

### Mn4P2O9
Space group P2_1/c (No. 14), 60 atoms in the conventional cell
Cell: a = 6.646 Å, b = 11.465 Å, c = 9.483 Å, β = 103.62 °
Mn ×4 at 0.9561 0.3969 0.6166
Mn ×4 at 0.7648 0.6188 0.7469
Mn ×4 at 0.8151 0.3977 0.9634
Mn ×4 at 0.5328 0.8701 0.8200
P ×4 at 0.7059 0.8275 0.5739
P ×4 at 0.7608 0.1314 0.8115
O ×4 at 0.8922 0.1237 0.6986
O ×4 at 0.8193 0.8089 0.7359
O ×4 at 0.8606 0.2145 0.9369
O ×4 at 0.7536 0.4417 0.7324
O ×4 at 0.8353 0.5978 0.9919
O ×4 at 0.6760 0.7022 0.5163
O ×4 at 0.7708 0.0105 0.8893
O ×4 at 0.5067 0.8894 0.5808
O ×4 at 0.5415 0.1708 0.7413
Volume 175.5 Å³ per formula unit, formation energy −843 kcal/mol

---

### Li4Co3Ti2Nb3O16
Space group Cm (No. 8), 56 atoms in the conventional cell
Cell: a = 10.222 Å, b = 5.974 Å, c = 9.613 Å, β = 90.45 °
Li ×2 at 0.3336 0.0000 0.9046
Li ×2 at 0.0061 0.0000 0.9954
Li ×2 at 0.9241 0.0000 0.4722
Li ×2 at 0.6633 0.0000 0.3853
Ti ×2 at 0.3615 0.0000 0.4854
Ti ×2 at 0.6791 0.0000 0.0076
Nb ×2 at 0.1792 0.0000 0.2308
Nb ×4 at 0.5959 0.2482 0.7113
Co ×4 at 0.4199 0.2408 0.2078
Co ×2 at 0.8108 0.0000 0.7159
O ×4 at 0.4212 0.2449 0.5957
O ×2 at 0.4831 0.0000 0.3512
O ×2 at 0.3256 0.0000 0.1015
O ×2 at 0.0061 0.0000 0.3071
O ×2 at 0.0024 0.0000 0.8051
O ×4 at 0.2573 0.2188 0.3541
O ×2 at 0.8367 0.0000 0.0875
O ×2 at 0.1756 0.0000 0.6071
O ×4 at 0.7321 0.2293 0.8512
O ×2 at 0.6538 0.0000 0.5864
O ×4 at 0.5977 0.2474 0.0978
O ×2 at 0.5176 0.0000 0.8275
Volume 293.5 Å³ per formula unit, formation energy −1598 kcal/mol

---

### GdAu2
Space group I4/mmm (No. 139), 6 atoms in the conventional cell
Cell: a = 3.704 Å, c = 9.020 Å
Gd ×2 at 0.5000 0.5000 0.5000
Au ×4 at 0.5000 0.5000 0.1678
Volume 61.9 Å³ per formula unit, formation energy −54 kcal/mol

---

### SbO2
Space group Imma (No. 74), 24 atoms in the conventional cell
Cell: a = 6.209 Å, b = 7.250 Å, c = 7.536 Å
Sb ×4 at 0.0000 0.7500 0.8235
Sb ×4 at 0.2500 0.2500 0.7500
O ×8 at 0.2407 0.2500 0.0088
O ×8 at 0.5000 0.4287 0.7484
Volume 42.4 Å³ per formula unit, formation energy −96 kcal/mol

---

### HgH8C2N4S2Cl4
Space group P2_1/c (No. 14), 84 atoms in the conventional cell
Cell: a = 8.593 Å, b = 14.406 Å, c = 11.454 Å, β = 121.33 °
Hg ×4 at 0.7286 0.9889 0.8322
H ×4 at 0.2442 0.9030 0.8943
H ×4 at 0.0987 0.8336 0.9201
H ×4 at 0.5492 0.8686 0.9972
H ×4 at 0.6369 0.7731 0.1084
H ×4 at 0.7171 0.5805 0.8787
H ×4 at 0.7921 0.6401 0.0326
H ×4 at 0.9156 0.5608 0.8013
H ×4 at 0.1261 0.6169 0.8813
C ×4 at 0.3676 0.7971 0.0239
C ×4 at 0.9667 0.6387 0.9632
S ×4 at 0.3563 0.6990 0.1134
S ×4 at 0.1100 0.7170 0.0948
N ×4 at 0.2274 0.8501 0.9459
N ×4 at 0.5293 0.8135 0.0431
N ×4 at 0.8114 0.6217 0.9553
N ×4 at 0.0079 0.6025 0.8775
Cl ×4 at 0.8037 0.8419 0.7298
Cl ×4 at 0.8759 0.9243 0.0570
Cl ×4 at 0.6395 0.1092 0.6683
Cl ×4 at 0.3839 0.9766 0.7946
Volume 302.8 Å³ per formula unit, formation energy −187 kcal/mol

---

### LiAlSiO4
Space group R3 (No. 146), 126 atoms in the conventional cell
Cell: a = 13.421 Å, c = 8.957 Å
Li ×9 at 0.6835 0.5394 0.0839
Li ×9 at 0.6463 0.1236 0.5813
Al ×9 at 0.4697 0.3451 0.9156
Al ×9 at 0.5302 0.6490 0.7488
Si ×9 at 0.4575 0.1354 0.7501
Si ×9 at 0.8031 0.0161 0.9166
O ×9 at 0.8803 0.0954 0.0550
O ×9 at 0.9923 0.6705 0.9168
O ×9 at 0.3440 0.0083 0.7493
O ×9 at 0.5682 0.1176 0.7667
O ×9 at 0.1172 0.5541 0.6016
O ×9 at 0.7532 0.5432 0.8911
O ×9 at 0.7342 0.5344 0.5924
O ×9 at 0.8675 0.4670 0.0900
Volume 77.6 Å³ per formula unit, formation energy −516 kcal/mol

---

### Os4C12SO12
Space group C2/c (No. 15), 232 atoms in the conventional cell
Cell: a = 28.534 Å, b = 8.257 Å, c = 16.401 Å, β = 105.03 °
Os ×8 at 0.5689 0.7815 0.6581
Os ×8 at 0.6061 0.4634 0.6558
Os ×8 at 0.8482 0.7746 0.3962
Os ×8 at 0.8425 0.8074 0.2256
C ×8 at 0.8092 0.9661 0.1465
C ×8 at 0.7826 0.2842 0.7347
C ×8 at 0.9554 0.8596 0.8874
C ×8 at 0.6376 0.7178 0.2207
C ×8 at 0.9421 0.5446 0.2725
C ×8 at 0.9336 0.5754 0.4340
C ×8 at 0.6262 0.7197 0.4848
C ×8 at 0.7113 0.6348 0.5961
C ×8 at 0.6531 0.8542 0.8570
C ×8 at 0.8709 0.1039 0.4390
C ×8 at 0.9967 0.2166 0.8913
C ×8 at 0.6757 0.0620 0.1004
S ×8 at 0.9206 0.0834 0.7323
O ×8 at 0.7544 0.8399 0.7666
O ×8 at 0.5075 0.7032 0.0898
O ×8 at 0.6905 0.0681 0.6018
O ×8 at 0.6099 0.7119 0.4135
O ×8 at 0.5523 0.0607 0.7700
O ×8 at 0.7525 0.9230 0.4073
O ×8 at 0.9389 0.5169 0.9887
O ×8 at 0.5354 0.6735 0.9209
O ×8 at 0.8584 0.1540 0.4951
O ×8 at 0.8435 0.6761 0.7400
O ×8 at 0.7096 0.4386 0.9005
O ×8 at 0.8498 0.5518 0.0942
Volume 466.5 Å³ per formula unit, formation energy −454 kcal/mol

---

### LiZnVO4
Space group R3 (No. 146), 126 atoms in the conventional cell
Cell: a = 14.127 Å, c = 9.430 Å
Li ×9 at 0.0218 0.2126 0.4175
Li ×9 at 0.1432 0.6841 0.5829
V ×9 at 0.0144 0.2106 0.7495
V ×9 at 0.9822 0.7870 0.2494
Zn ×9 at 0.9814 0.7859 0.5827
Zn ×9 at 0.8601 0.3128 0.4186
O ×9 at 0.0839 0.2095 0.6012
O ×9 at 0.9150 0.7886 0.4008
O ×9 at 0.4133 0.8745 0.5680
O ×9 at 0.5837 0.1252 0.4328
O ×9 at 0.3329 0.9903 0.4159
O ×9 at 0.6605 0.0055 0.5814
O ×9 at 0.8853 0.0993 0.7490
O ×9 at 0.1124 0.8973 0.2503
Volume 90.6 Å³ per formula unit, formation energy −369 kcal/mol